# Crystal structures (computed, from a machine-learned potential, ±3 kJ/mol per atom)

CoEu2Si3O10
Space group P2_1/c (No. 14), 64 atoms in the conventional cell
Cell: a = 6.528 Å, b = 6.685 Å, c = 18.111 Å, β = 110.94 °
Eu ×4 at 0.3448 0.7719 0.2394; neighbours 9 O at 2.28–3.19 Å
Eu ×4 at 0.8597 0.1796 0.0898; neighbours 9 O at 2.29–3.29 Å
Co ×4 at 0.4305 0.5521 0.0768; neighbours 6 O at 2.02–2.27 Å
Si ×4 at 0.7950 0.7698 0.2124; neighbours 4 O at 1.59–1.68 Å
Si ×4 at 0.9114 0.6776 0.0696; neighbours 4 O at 1.59–1.66 Å
Si ×4 at 0.3256 0.0680 0.0789; neighbours 4 O at 1.61–1.70 Å
O ×4 at 0.6512 0.9397 0.2323; neighbours 1 Si at 1.59 Å, 2 Eu at 2.28–2.34 Å
O ×4 at 0.0362 0.7400 0.2773; neighbours 1 Si at 1.61 Å, 2 Eu at 2.29–2.36 Å
O ×4 at 0.6287 0.5804 0.1910; neighbours 1 Si at 1.62 Å, 1 Co at 2.02 Å, 2 Eu at 2.39–2.65 Å
O ×4 at 0.8428 0.8275 0.1300; neighbours 2 Si at 1.66–1.68 Å, 2 Eu at 2.48–3.19 Å
O ×4 at 0.1523 0.5899 0.1109; neighbours 1 Si at 1.59 Å, 1 Co at 2.13 Å, 2 Eu at 2.53–3.29 Å
O ×4 at 0.7281 0.5030 0.0420; neighbours 1 Si at 1.62 Å, 2 Co at 2.06–2.27 Å, 1 Eu at 2.37 Å
O ×4 at 0.8862 0.8206 0.9934; neighbours 2 Si at 1.64–1.70 Å, 2 Eu at 2.61–3.01 Å
O ×4 at 0.3766 0.8657 0.0404; neighbours 1 Si at 1.61 Å, 1 Co at 2.19 Å, 1 Eu at 2.33 Å
O ×4 at 0.2106 0.0347 0.1430; neighbours 1 Si at 1.61 Å, 2 Eu at 2.35–2.41 Å
O ×4 at 0.5208 0.2315 0.1092; neighbours 1 Si at 1.62 Å, 1 Co at 2.24 Å, 2 Eu at 2.39–2.58 Å
Volume 184.5 Å³ per formula unit, formation energy -4789 kJ/mol

Co4SmEuO12
Space group P4/mmm (No. 123), 18 atoms in the conventional cell
Cell: a = 5.221 Å, c = 7.383 Å
Sm ×1 at 0.5000 0.5000 0.5000; neighbours 12 O at 2.61 Å
Eu ×1 at 0.0000 0.0000 0.0000; neighbours 12 O at 2.61 Å
Co ×4 at 0.5000 0.0000 0.7503; neighbours 6 O at 1.84 Å
O ×8 at 0.7500 0.7500 0.2500; neighbours 2 Co at 1.85 Å, 1 Eu at 2.61 Å, 1 Sm at 2.61 Å
O ×2 at 0.5000 0.0000 0.5000; neighbours 2 Co at 1.85 Å, 2 Sm at 2.61 Å
O ×2 at 0.5000 0.0000 0.0000; neighbours 2 Co at 1.84 Å, 2 Eu at 2.61 Å
Volume 201.2 Å³ per formula unit, formation energy -2321 kJ/mol